# Crystal structures (calculated, ±0.7 kcal/mol per atom)

CdHo2S4
Space group Fd-3m (No. 227), 56 atoms in the conventional cell, origin choice 2
Cell: a = 11.152 Å
Ho ×16 at 0.0000 0.7500 0.7500; neighbours 6 S at 2.71 Å
Cd ×8 at 0.6250 0.6250 0.6250; neighbours 4 S at 2.55 Å
S ×32 at 0.2429 0.2429 0.2429; neighbours 1 Cd at 2.55 Å, 3 Ho at 2.71 Å
Volume 173.4 Å³ per formula unit, formation energy -312 kcal/mol
Same arrangement of atoms: Co2CuS4, MgTm2S4, MgLu2S4, CuIr2S4

---

CdCo2O4
Space group P2/c (No. 13), 28 atoms in the conventional cell
Cell: a = 5.611 Å, b = 4.862 Å, c = 12.051 Å, β = 117.23 °
Cd ×2 at 0.0000 0.0396 0.7500; neighbours 6 O at 2.22–2.39 Å
Cd ×2 at 0.5000 0.3632 0.2500; neighbours 6 O at 2.20–2.37 Å
Co ×4 at 0.2557 0.0039 0.5060; neighbours 6 O at 1.89–1.95 Å
Co ×2 at 0.5000 0.5000 0.5000; neighbours 6 O at 1.89–1.93 Å
Co ×2 at 0.0000 0.5000 0.0000; neighbours 6 O at 1.89–1.93 Å
O ×4 at 0.4043 0.1665 0.4031; neighbours 3 Co at 1.90–1.95 Å, 2 Cd at 2.35–2.39 Å
O ×4 at 0.0956 0.1665 0.0970; neighbours 3 Co at 1.90–1.95 Å, 2 Cd at 2.37 Å
O ×4 at 0.3418 0.3416 0.5938; neighbours 3 Co at 1.89 Å, 1 Cd at 2.20 Å
O ×4 at 0.8371 0.3253 0.5890; neighbours 3 Co at 1.90 Å, 1 Cd at 2.22 Å
Volume 73.1 Å³ per formula unit, formation energy -211 kcal/mol

---

NiN6O4
Space group P-1 (No. 2), 11 atoms in the conventional cell
Cell: a = 3.668 Å, b = 6.829 Å, c = 7.105 Å, α = 75.76 °, β = 82.57 °, γ = 78.96 °
Ni ×1 at 0.0000 0.0000 0.0000; neighbours 2 O at 1.86 Å, 2 N at 1.90 Å
N ×2 at 0.6084 0.2074 0.8953; neighbours 2 O at 1.20–1.30 Å, 1 Ni at 1.90 Å
N ×2 at 0.0304 0.2264 0.3111; neighbours 1 N at 1.09 Å
N ×2 at 0.0996 0.7193 0.5593; neighbours 1 N at 1.09 Å
O ×2 at 0.6396 0.3842 0.8570; neighbours 1 N at 1.20 Å
O ×2 at 0.3177 0.1636 0.8383; neighbours 1 N at 1.30 Å, 1 Ni at 1.86 Å
Volume 168.7 Å³ per formula unit, formation energy -39 kcal/mol